# Crystal structure (computed, machine-learned potential, ±0.05 eV/atom)

DyRu2Sn
Space group Fm-3m (No. 225), 16 atoms in the conventional cell
Cell: a = 6.522 Å
Dy ×4 at 0.0000 0.0000 0.5000; neighbours 8 Ru at 2.82 Å, 6 Sn at 3.26 Å, 12 Dy at 4.61 Å
Sn ×4 at 0.0000 0.0000 0.0000; neighbours 8 Ru at 2.82 Å, 6 Dy at 3.26 Å
Ru ×8 at 0.7500 0.7500 0.2500; neighbours 4 Dy at 2.82 Å, 4 Sn at 2.82 Å, 6 Ru at 3.26 Å
Volume 69.4 Å³ per formula unit, formation energy -0.427 eV/atom
Same arrangement of atoms: PmRh2Ga, ThRu2Sn, ErPaRu2

---

# Crystal structures

### AuS
Space group P6_3mc (No. 186), 4 atoms in the conventional cell
Cell: a = 3.818 Å, c = 6.727 Å
Au ×2 at 0.3333 0.6667 0.0136
S ×2 at 0.3333 0.6667 0.3614
Volume 42.5 Å³ per formula unit, formation energy 0.390 eV/atom
Same arrangement of atoms: HgN, NiCl, InC, NiI

### Cs2TlAsI6
Space group Fm-3m (No. 225), 40 atoms in the conventional cell
Cell: a = 12.011 Å
Cs ×8 at 0.2500 0.2500 0.7500
Tl ×4 at 0.0000 0.0000 0.5000
As ×4 at 0.5000 0.0000 0.5000
I ×24 at 0.7355 0.0000 0.5000
Volume 433.2 Å³ per formula unit, formation energy -0.909 eV/atom
Same arrangement of atoms: Eu2GdTaO6, Cs2KYF6, Cs2LiSbCl6, K2NaNdF6

### Er2Fe14B
Space group P4_2/mnm (No. 136), 68 atoms in the conventional cell
Cell: a = 8.685 Å, c = 11.883 Å
Er ×4 at 0.7685 0.2315 0.0000
Er ×4 at 0.3555 0.3555 0.0000
Fe ×16 at 0.6417 0.9629 0.3262
Fe ×16 at 0.5659 0.2245 0.3726
Fe ×8 at 0.3173 0.3173 0.7460
Fe ×8 at 0.0973 0.0973 0.6989
Fe ×4 at 0.5000 0.5000 0.6158
Fe ×4 at 0.0000 0.5000 0.0000
B ×4 at 0.1261 0.1261 0.0000
Volume 224.1 Å³ per formula unit, formation energy -0.073 eV/atom
Same arrangement of atoms: Tb2Fe14B, La2Fe14C, Ho2Fe14B, Y2Fe14B